Relaxed crystal structures (computed, machine-learned potential, ±1.2 kcal/mol per atom)

### Tl2MnAs2S5
Space group Cmce (No. 64), 80 atoms in the conventional cell
Cell: a = 15.266 Å, b = 7.534 Å, c = 16.624 Å
Mn ×8 at 0.2500 0.3592 0.2500; neighbours 6 S at 2.56–2.64 Å
Tl ×8 at 0.3560 0.0000 0.5000; neighbours 4 S at 2.94–3.21 Å
Tl ×8 at 0.5000 0.4196 0.1744; neighbours 6 S at 2.91–3.58 Å
As ×16 at 0.1157 0.5375 0.1036; neighbours 3 S at 2.22–2.29 Å
S ×16 at 0.2804 0.3320 0.4011; neighbours 1 As at 2.22 Å, 1 Mn at 2.56 Å, 2 Tl at 2.94–3.21 Å
S ×16 at 0.1319 0.6120 0.2343; neighbours 1 As at 2.26 Å, 2 Mn at 2.61–2.64 Å, 2 Tl at 2.91–3.23 Å
S ×8 at 0.5000 0.3447 0.3867; neighbours 2 As at 2.29 Å, 2 Tl at 3.36–3.58 Å
Volume 239.0 Å³ per formula unit, formation energy -107 kcal/mol

### Mn2SbAs
Space group P-6m2 (No. 187), 4 atoms in the conventional cell
Cell: a = 3.894 Å, c = 5.829 Å
Mn ×2 at 0.3333 0.6667 0.7350; neighbours 3 As at 2.63 Å, 3 Sb at 2.73 Å, 2 Mn at 2.74–3.09 Å
Sb ×1 at 0.6667 0.3333 0.0000; neighbours 6 Mn at 2.73 Å
As ×1 at 0.0000 0.0000 0.5000; neighbours 6 Mn at 2.63 Å
Volume 76.5 Å³ per formula unit, formation energy -21 kcal/mol